## Median bond lengths in relaxed crystals (computed)

Li–Cl: neighbours 6; average length, median 2.53 Å; average length, middle 80% 2.47–2.58 Å; crystals 157; example Li6Zr6HCl18. Na–Cl: neighbours 6; average length, median 2.72 Å; average length, middle 80% 2.65–2.86 Å; crystals 187; example Cs2NaAsCl6. K–Cl: neighbours 6; average length, median 2.92 Å; average length, middle 80% 2.89–3.13 Å; crystals 90; example K3SbCl6. Rb–Cl: neighbours 6; average length, median 3.03 Å; average length, middle 80% 2.99–3.17 Å; crystals 63; example Rb3CeCl6. Cs–Cl: neighbours 6; average length, median 3.17 Å; average length, middle 80% 3.14–3.19 Å; crystals 36; example CsK2InCl6.

---

Na–Cl: neighbours 8; average length, median 3.05 Å; average length, middle 80% 2.88–3.11 Å; crystals 6; example Na3Cl2. K–Cl: neighbours 8; average length, median 3.23 Å; average length, middle 80% 3.17–3.32 Å; crystals 37; example KGaCl4. Rb–Cl: neighbours 8; average length, median 3.38 Å; average length, middle 80% 3.31–3.49 Å; crystals 33; example Rb3LuCl6. Cs–Cl: neighbours 8; average length, median 3.49 Å; average length, middle 80% 3.45–3.57 Å; crystals 34; example Cs5AgCoCl8.

---

bond      neighbours  average length, median (Å)  average length, middle 80% (Å)  crystals  example
Li(I)–Cl  6           2.54                        2.47–2.65                       48        Na4LiCl5
Na(I)–Cl  6           2.75                        2.65–2.92                       65        KNaCl2
K(I)–Cl   6           2.96                        2.89–3.11                       37        K4NaCl5
Rb(I)–Cl  6           3.03                        3.00–3.24                       24        Rb3GdCl6
Cs(I)–Cl  6           3.17                        3.14–3.19                       14        CsRb2GaCl6

---

| bond | neighbours | average length, median (Å) | average length, middle 80% (Å) | crystals | example |
| --- | --- | --- | --- | --- | --- |
| K(I)–Cl | 8 | 3.23 | 3.20–3.30 | 11 | K2ZnCl4 |
| Rb(I)–Cl | 8 | 3.36 | 3.31–3.47 | 12 | Rb3YCl6 |
| Cs(I)–Cl | 8 | 3.50 | 3.47–3.53 | 11 | Cs3LiCl4 |